Relaxed crystal structures (calculated, ±0.7 kcal/mol per atom)

### Ga2S3O12
Space group R-3 (No. 148), 102 atoms in the conventional cell
Cell: a = 8.032 Å, c = 21.858 Å
Ga ×6 at 0.0000 0.0000 0.8563; neighbours 6 O at 1.94 Å
Ga ×6 at 0.6667 0.3333 0.9841; neighbours 6 O at 1.94 Å
S ×18 at 0.6249 0.6684 0.9173; neighbours 4 O at 1.46 Å
O ×18 at 0.5302 0.6568 0.8591; neighbours 1 S at 1.46 Å, 1 Ga at 1.94 Å
O ×18 at 0.5608 0.7529 0.9650; neighbours 1 S at 1.47 Å, 1 Ga at 1.95 Å
O ×18 at 0.5794 0.4731 0.9335; neighbours 1 S at 1.46 Å, 1 Ga at 1.94 Å
O ×18 at 0.8326 0.7919 0.9107; neighbours 1 S at 1.46 Å, 1 Ga at 1.94 Å
Volume 203.5 Å³ per formula unit, formation energy -687 kcal/mol
Same arrangement of atoms: In2S3O12, Sb2P3O12, Ni2S3O12, Bi2P3O12

---

### Ga3S2O15
Space group R3 (No. 146), 60 atoms in the conventional cell
Cell: a = 7.283 Å, c = 17.010 Å
Ga ×9 at 0.5084 0.0114 0.4980; neighbours 6 O at 1.89–2.07 Å
S ×3 at 0.6667 0.3333 0.0317; neighbours 4 O at 1.41–1.50 Å
S ×3 at 0.6667 0.3333 0.6369; neighbours 4 O at 1.41–1.50 Å
O ×3 at 0.6667 0.3333 0.9488; neighbours 1 S at 1.41 Å
O ×3 at 0.6667 0.3333 0.7200; neighbours 1 S at 1.41 Å
O ×9 at 0.7761 0.2205 0.0633; neighbours 1 S at 1.50 Å, 1 Ga at 1.89 Å
O ×9 at 0.5420 0.4290 0.6046; neighbours 1 S at 1.50 Å, 1 Ga at 1.93 Å
O ×9 at 0.8987 0.1071 0.8791; neighbours 1 O at 1.45 Å, 2 Ga at 2.06–2.07 Å
O ×9 at 0.4759 0.5282 0.8145; neighbours 2 Ga at 1.93 Å
O ×3 at 0.6667 0.3333 0.2478; neighbours 3 O at 1.45 Å
Volume 260.5 Å³ per formula unit, formation energy -473 kcal/mol

---

### Ga2Sn2SiS5O24
Space group P1 (No. 1), 102 atoms in the conventional cell
Cell: a = 8.285 Å, b = 8.304 Å, c = 21.827 Å, α = 90.28 °, β = 90.17 °, γ = 119.71 °
Ga: neighbours 6 O at 1.77–2.05 Å
Si: neighbours 4 O at 1.59–1.63 Å
Sn: neighbours 6 O at 1.89–2.14 Å
S: neighbours 4 O at 1.44–1.49 Å
O: neighbours 0 to 1 S at 1.44–1.49 Å, 0 to 1 Ga at 1.77–2.05 Å, 0 to 1 Sn at 1.89–2.14 Å, 0 to 1 Si at 1.59–1.63 Å
Volume 434.7 Å³ per formula unit, formation energy -1406 kcal/mol

---

### Ga3TaSiS5O24
Space group P1 (No. 1), 102 atoms in the conventional cell
Cell: a = 8.288 Å, b = 8.306 Å, c = 21.549 Å, α = 89.20 °, β = 89.83 °, γ = 60.29 °
Ta: neighbours 6 O at 1.78–2.11 Å
Ga: neighbours 6 O at 1.78–2.20 Å
Si: neighbours 4 O at 1.56–1.73 Å
S: neighbours 4 O at 1.43–1.52 Å
O: neighbours 0 to 1 Si at 1.56–1.73 Å, 0 to 1 Ga at 1.78–2.20 Å, 0 to 1 S at 1.43–1.52 Å, 0 to 1 Ta at 1.78–2.11 Å
Volume 429.4 Å³ per formula unit, formation energy -1526 kcal/mol

---

### Ga2Ti2SiS5O24
Space group P1 (No. 1), 102 atoms in the conventional cell
Cell: a = 8.283 Å, b = 8.307 Å, c = 21.507 Å, α = 89.92 °, β = 89.84 °, γ = 60.21 °
Ti: neighbours 6 O at 1.72–2.12 Å
Ga: neighbours 6 O at 1.80–2.06 Å
Si: neighbours 4 O at 1.56–1.68 Å
S: neighbours 4 O at 1.44–1.49 Å
O: neighbours 0 to 1 S at 1.44–1.49 Å, 0 to 1 Ga at 1.80–2.06 Å, 0 to 1 Ti at 1.72–2.12 Å, 0 to 1 Si at 1.56–1.68 Å
Volume 428.1 Å³ per formula unit, formation energy -1612 kcal/mol

---

### Ga2Zr2SiS5O24
Space group P1 (No. 1), 102 atoms in the conventional cell
Cell: a = 8.474 Å, b = 8.510 Å, c = 22.183 Å, α = 89.77 °, β = 89.78 °, γ = 60.19 °
Zr: neighbours 6 O at 1.87–2.23 Å
Ga: neighbours 6 O at 1.78–2.07 Å
Si: neighbours 4 O at 1.58–1.64 Å
S: neighbours 4 O at 1.45–1.48 Å
O: neighbours 0 to 1 S at 1.45–1.48 Å, 0 to 1 Ga at 1.78–2.07 Å, 0 to 1 Zr at 1.87–2.23 Å, 0 to 1 Si at 1.58–1.64 Å
Volume 462.7 Å³ per formula unit, formation energy -1685 kcal/mol